# Crystal structure (calculated, machine-learned potential, ±0.7 kcal/mol per atom)

### Na4P2O7
Space group P2_12_12_1 (No. 19), 52 atoms in the conventional cell
Cell: a = 5.359 Å, b = 9.270 Å, c = 13.408 Å
Na ×4 at 0.2514 0.5275 0.7668; neighbours 6 O at 2.29–2.78 Å
Na ×4 at 0.2662 0.5079 0.5137; neighbours 6 O at 2.33–2.67 Å
Na ×4 at 0.7097 0.6667 0.0826; neighbours 5 O at 2.32–2.54 Å
Na ×4 at 0.2472 0.1208 0.0955; neighbours 5 O at 2.26–2.86 Å
P ×4 at 0.7402 0.6931 0.8565; neighbours 4 O at 1.51–1.63 Å
P ×4 at 0.7710 0.6858 0.6387; neighbours 4 O at 1.51–1.64 Å
O ×4 at 0.8272 0.1642 0.1169; neighbours 1 P at 1.52 Å, 3 Na at 2.30–2.40 Å
O ×4 at 0.4480 0.3205 0.1493; neighbours 1 P at 1.51 Å, 3 Na at 2.26–2.67 Å
O ×4 at 0.8320 0.4279 0.0690; neighbours 1 P at 1.51 Å, 3 Na at 2.30–2.35 Å
O ×4 at 0.7012 0.1478 0.3514; neighbours 1 P at 1.51 Å, 3 Na at 2.29–2.38 Å
O ×4 at 0.5342 0.3970 0.3839; neighbours 1 P at 1.51 Å, 4 Na at 2.30–2.54 Å
O ×4 at 0.9835 0.3431 0.4211; neighbours 1 P at 1.52 Å, 5 Na at 2.32–2.86 Å
O ×4 at 0.6512 0.6392 0.7466; neighbours 2 P at 1.63 Å, 1 Na at 2.39 Å
Volume 166.5 Å³ per formula unit, formation energy -762 kcal/mol

# Crystal structures (±0.05 eV per atom)

### XeSbF9
Space group P2_1/c (No. 14), 44 atoms in the conventional cell
Cell: a = 5.116 Å, b = 15.690 Å, c = 8.980 Å, β = 111.42 °
Sb ×4 at 0.0601 0.5819 0.7864; neighbours 6 F at 1.86–1.92 Å
Xe ×4 at 0.6054 0.3590 0.7158; neighbours 3 F at 1.84–1.90 Å
F ×4 at 0.8133 0.6361 0.8643; neighbours 1 Sb at 1.86 Å
F ×4 at 0.3207 0.5233 0.7241; neighbours 1 Sb at 1.87 Å
F ×4 at 0.9507 0.0266 0.3431; neighbours 1 Sb at 1.92 Å
F ×4 at 0.8217 0.1226 0.0863; neighbours 1 Xe at 1.90 Å
F ×4 at 0.4390 0.2178 0.0542; neighbours 1 Xe at 1.84 Å
F ×4 at 0.3283 0.1879 0.2867; neighbours 1 Xe at 1.90 Å
F ×4 at 0.7806 0.9330 0.0838; neighbours 1 Sb at 1.87 Å
F ×4 at 0.1635 0.8134 0.2239; neighbours 1 Sb at 1.87 Å
F ×4 at 0.3377 0.9084 0.4947; neighbours 1 Sb at 1.90 Å
Volume 167.8 Å³ per formula unit, formation energy -17.00 eV per formula unit

---

### La10Ga5Cl4
Space group I4/mcm (No. 140), 76 atoms in the conventional cell
Cell: a = 8.013 Å, c = 31.933 Å
La ×16 at 0.6740 0.1740 0.4318; neighbours 5 Cl at 3.00–3.33 Å, 3 Ga at 3.09–3.14 Å, 8 La at 3.94–4.27 Å
La ×16 at 0.3325 0.1675 0.2020; neighbours 5 Ga at 3.24–3.35 Å, 11 La at 3.41–4.27 Å
La ×8 at 0.0000 0.0000 0.1501; neighbours 1 Cl at 3.07 Å, 5 Ga at 3.19–3.24 Å, 8 La at 3.41–3.95 Å
Ga ×16 at 0.6204 0.1204 0.1318; neighbours 1 Ga at 2.73 Å, 8 La at 3.09–3.29 Å
Ga ×4 at 0.5000 0.5000 0.2500; neighbours 10 La at 3.19–3.35 Å
Cl ×8 at 0.5000 0.5000 0.0540; neighbours 5 La at 3.00–3.07 Å
Cl ×8 at 0.8608 0.6392 0.0000; neighbours 6 La at 3.04–3.33 Å
Volume 512.5 Å³ per formula unit, formation energy -22.37 eV per formula unit
Same arrangement of atoms: Ce10Ga5Cl4, La10Al5Br4

---

### K3Mg
Space group P6_3/mmc (No. 194), 8 atoms in the conventional cell
Cell: a = 8.521 Å, c = 6.757 Å
K ×6 at 0.3499 0.1749 0.7500; neighbours 8 K at 4.05–4.47 Å, 4 Mg at 4.11–4.26 Å
Mg ×2 at 0.3333 0.6667 0.7500; neighbours 12 K at 4.11–4.26 Å
Volume 212.4 Å³ per formula unit, formation energy 0.57 eV per formula unit
Same arrangement of atoms: DyHo3, HoEr3, LiTb3, TiCd3

---

### ErH4I3O11
Space group P-1 (No. 2), 38 atoms in the conventional cell
Cell: a = 7.278 Å, b = 7.481 Å, c = 9.294 Å, α = 79.50 °, β = 84.64 °, γ = 71.58 °
Er ×2 at 0.7713 0.3411 0.3245; neighbours 8 O at 2.28–2.42 Å
H ×2 at 0.6775 0.4313 0.0216; neighbours 1 O at 0.98 Å
H ×2 at 0.6306 0.2390 0.0661; neighbours 1 O at 0.97 Å
H ×2 at 0.9784 0.9281 0.3672; neighbours 1 O at 0.97 Å
H ×2 at 0.8081 0.9591 0.2613; neighbours 1 O at 0.98 Å
I ×2 at 0.5996 0.1574 0.6963; neighbours 3 O at 1.78–1.83 Å
I ×2 at 0.7638 0.6005 0.6349; neighbours 3 O at 1.81 Å
I ×2 at 0.8338 0.7444 0.0175; neighbours 3 O at 1.80–1.83 Å
O ×2 at 0.7877 0.2178 0.5705; neighbours 1 I at 1.83 Å, 1 Er at 2.30 Å
O ×2 at 0.4963 0.4013 0.7301; neighbours 1 I at 1.81 Å, 1 Er at 2.28 Å
O ×2 at 0.7423 0.0650 0.8543; neighbours 1 I at 1.78 Å
O ×2 at 0.8059 0.5801 0.4423; neighbours 1 I at 1.81 Å, 1 Er at 2.35 Å
O ×2 at 0.5173 0.7581 0.6186; neighbours 1 I at 1.81 Å, 1 Er at 2.42 Å
O ×2 at 0.8889 0.7730 0.6402; neighbours 1 I at 1.81 Å, 1 Er at 2.38 Å
O ×2 at 0.9222 0.5243 0.1492; neighbours 1 I at 1.83 Å, 1 Er at 2.35 Å
O ×2 at 0.6620 0.6782 0.9285; neighbours 1 I at 1.80 Å
O ×2 at 0.6824 0.8916 0.1441; neighbours 1 I at 1.81 Å
O ×2 at 0.7154 0.3082 0.0861; neighbours 2 H at 0.97 Å, 1 Er at 2.36 Å
O ×2 at 0.8647 0.0213 0.3209; neighbours 2 H at 0.97 Å, 1 Er at 2.28 Å
Volume 235.8 Å³ per formula unit, formation energy -21.25 eV per formula unit